BaMg6HfO8 polymorphs (calculated, ±2 kcal/mol)

a) Pm, 213.0 Å³ per formula unit, energy above the lowest 36.9 kcal/mol; a = 4.188 Å, b = 4.187 Å, c = 12.148 Å, β = 90.2 °
   Ba: 4 O at 2.57 Å
   Hf: 6 O at 2.04–2.10 Å
   Mg: 4 to 6 O at 1.96–2.38 Å
   O: 0 to 2 Hf at 2.04–2.10 Å, 3 to 6 Mg at 1.96–2.38 Å, 0 to 2 Ba at 2.57 Å

b) Cm, 201.3 Å³ per formula unit, energy above the lowest 0.0 kcal/mol; a = 5.849 Å, b = 5.849 Å, c = 11.772 Å, β = 90.4 °
   Ba: 5 O at 2.85–3.18 Å
   Hf: 5 O at 2.07–2.20 Å
   Mg: 5 to 6 O at 2.00–2.27 Å
   O: 1 to 6 Mg at 2.00–2.27 Å, 0 to 2 Ba at 2.85–3.18 Å, 0 to 2 Hf at 2.07–2.20 Å

---

BaMg6NiO8 polymorphs

a) Pm, 186.4 Å³ per formula unit, relative energy 0.0 kcal/mol; a = 4.126 Å, b = 4.126 Å, c = 10.947 Å, β = 90.2 °
   Ba: 5 O at 2.47–2.93 Å
   Mg: 5 to 6 O at 1.96–2.37 Å
   Ni: 5 O at 2.02–2.07 Å
   O: 0 to 2 Ni at 2.02–2.07 Å, 1 to 6 Mg at 1.96–2.37 Å, 0 to 2 Ba at 2.47–2.93 Å
b) P1, 187.4 Å³ per formula unit, relative energy 2.0 kcal/mol; a = 4.144 Å, b = 4.144 Å, c = 10.911 Å, α = 90.1 °, β = 90.4 °, γ = 90.0 °
   Ba: 5 O at 2.47–2.94 Å
   Mg: 5 to 6 O at 1.99–2.30 Å
   Ni: 6 O at 1.98–2.32 Å
   O: 0 to 2 Ni at 1.98–2.32 Å, 3 to 6 Mg at 1.99–2.30 Å, 0 to 2 Ba at 2.47–2.94 Å

---

BaMg6Sn polymorphs (±7 meV/atom)

A) Amm2, 222.0 Å³ per formula unit, relative energy 32 meV/atom; a = 4.962 Å, b = 6.264 Å, c = 14.283 Å
   Ba (0.500, 0.000, 0.705): 2 Sn at 3.39 Å, 14 Mg at 3.48–4.22 Å, 2 Ba at 4.96 Å
   Mg (0.500, 0.262, 0.933): 8 Mg at 2.98–3.46 Å, 1 Sn at 3.06 Å, 2 Ba at 3.65–4.15 Å
   Mg (0.000, 0.757, 0.568): 2 Sn at 3.03 Å, 5 Mg at 3.04–3.22 Å, 2 Ba at 3.50 Å
   Mg (0.000, 0.500, 0.800): 6 Mg at 3.31–3.46 Å, 4 Ba at 4.22 Å
   Mg (0.000, 0.000, 0.875): 8 Mg at 3.09–3.31 Å, 2 Ba at 3.48 Å
   Sn (0.500, 0.500, 0.614): 6 Mg at 3.03–3.06 Å, 2 Ba at 3.39 Å

B) Pm, 222.0 Å³ per formula unit, relative energy 0 meV/atom; a = 6.331 Å, b = 4.815 Å, c = 7.388 Å, β = 99.6 °
   Ba (0.665, 0.500, 0.468): 14 Mg at 3.55–4.11 Å, 2 Sn at 3.60 Å, 2 Ba at 4.81 Å
   Mg (0.357, 0.000, 0.074): 8 Mg at 3.08–3.42 Å, 1 Sn at 3.16 Å, 2 Ba at 4.02 Å
   Mg (0.849, 0.000, 0.174): 1 Sn at 2.90 Å, 7 Mg at 2.98–3.42 Å, 2 Ba at 3.57 Å
   Mg (0.197, 0.000, 0.512): 1 Sn at 2.95 Å, 5 Mg at 3.05–3.16 Å, 4 Ba at 3.87–4.11 Å
   Mg (0.201, 0.500, 0.788): 2 Sn at 3.00 Å, 6 Mg at 3.09–3.39 Å, 2 Ba at 3.80–4.06 Å
   Mg (0.682, 0.500, 0.956): 6 Mg at 2.99–3.37 Å, 2 Sn at 3.17 Å, 2 Ba at 3.59–3.80 Å
   Mg (0.128, 0.500, 0.232): 8 Mg at 2.98–3.39 Å, 2 Ba at 3.55–3.66 Å
   Sn (0.920, 0.000, 0.796): 7 Mg at 2.90–3.17 Å, 2 Ba at 3.60 Å